Crystal structures (computed, from a machine-learned potential, ±0.03 eV/atom)

### MgFe8O14F2
Space group P1 (No. 1), 25 atoms in the conventional cell
Cell: a = 5.725 Å, b = 7.088 Å, c = 7.378 Å, α = 85.84 °, β = 71.69 °, γ = 69.14 °
Mg ×1 at 0.4930 0.0058 0.9917; neighbours 6 O at 1.97–2.13 Å
Fe ×1 at 0.8492 0.7354 0.6848; neighbours 4 O at 1.83–1.99 Å, 1 F at 1.99 Å
Fe ×1 at 0.4470 0.0013 0.5265; neighbours 5 O at 1.91–1.99 Å
Fe ×1 at 0.2422 0.7429 0.2502; neighbours 5 O at 1.93–2.12 Å, 1 F at 2.03 Å
Fe ×1 at 0.7650 0.2385 0.7261; neighbours 5 O at 1.81–1.97 Å, 1 F at 2.14 Å
Fe ×1 at 0.5168 0.5046 0.4966; neighbours 6 O at 1.81–2.12 Å
Fe ×1 at 0.0001 0.0026 0.9847; neighbours 5 O at 1.77–2.10 Å, 1 F at 2.03 Å
Fe ×1 at 0.1915 0.2707 0.2911; neighbours 5 O at 1.78–1.94 Å
Fe ×1 at 0.9216 0.5212 0.0522; neighbours 4 O at 1.86–2.01 Å, 1 F at 2.01 Å
O ×1 at 0.3074 0.8218 0.9848; neighbours 2 Fe at 1.77–1.95 Å, 1 Mg at 1.97 Å
O ×1 at 0.8598 0.7872 0.9437; neighbours 3 Fe at 1.95–2.04 Å, 1 Mg at 2.06 Å
O ×1 at 0.6242 0.7199 0.5496; neighbours 3 Fe at 1.89–1.94 Å
O ×1 at 0.3463 0.9909 0.2934; neighbours 3 Fe at 1.86–2.12 Å, 1 Mg at 2.13 Å
O ×1 at 0.1782 0.6917 0.5184; neighbours 3 Fe at 1.83–1.93 Å
O ×1 at 0.4489 0.4300 0.7416; neighbours 2 Fe at 1.81 Å
O ×1 at 0.1019 0.0616 0.7208; neighbours 3 Fe at 1.88–1.96 Å
O ×1 at 0.5961 0.5600 0.2351; neighbours 3 Fe at 1.86–1.95 Å
O ×1 at 0.8505 0.3066 0.4757; neighbours 3 Fe at 1.83–1.94 Å
O ×1 at 0.6387 0.0210 0.6964; neighbours 3 Fe at 1.94–1.97 Å, 1 Mg at 2.08 Å
O ×1 at 0.1271 0.5273 0.2087; neighbours 3 Fe at 1.82–1.94 Å
O ×1 at 0.3759 0.2821 0.4413; neighbours 3 Fe at 1.78–2.12 Å
O ×1 at 0.1149 0.2245 0.0667; neighbours 3 Fe at 1.92–2.10 Å, 1 Mg at 2.09 Å
O ×1 at 0.6828 0.1934 0.9889; neighbours 2 Fe at 1.83–1.88 Å, 1 Mg at 1.99 Å
F ×1 at 0.8863 0.4682 0.7997; neighbours 3 Fe at 1.99–2.14 Å
F ×1 at 0.8804 0.9465 0.2664; neighbours 2 Fe at 2.03 Å
Volume 265.4 Å³ per formula unit, formation energy -1.638 eV/atom

---

### MgFe6O6F6
Space group P1 (No. 1), 19 atoms in the conventional cell
Cell: a = 3.016 Å, b = 4.989 Å, c = 14.453 Å, α = 90.64 °, β = 90.53 °, γ = 91.58 °
Mg ×1 at 0.0174 0.5298 0.9973; neighbours 4 F at 1.92–2.07 Å, 2 O at 2.04–2.19 Å
Fe ×1 at 0.9757 0.0583 0.0902; neighbours 3 O at 1.94–2.07 Å, 2 F at 1.98–2.43 Å
Fe ×1 at 0.9865 0.0230 0.6490; neighbours 4 O at 1.93–1.98 Å, 2 F at 2.08–2.14 Å
Fe ×1 at 0.9719 0.0110 0.3429; neighbours 3 O at 1.90–1.92 Å, 3 F at 2.09–2.14 Å
Fe ×1 at 0.4887 0.5157 0.7695; neighbours 3 O at 1.84–1.88 Å, 2 F at 2.12–2.20 Å
Fe ×1 at 0.4902 0.4492 0.4952; neighbours 3 O at 1.89–1.94 Å, 3 F at 2.09–2.16 Å
Fe ×1 at 0.4918 0.4413 0.2003; neighbours 3 O at 1.96–2.21 Å, 3 F at 2.01–2.20 Å
O ×1 at 0.4944 0.1850 0.7118; neighbours 3 Fe at 1.84–1.94 Å
O ×1 at 0.4807 0.1880 0.3950; neighbours 3 Fe at 1.90–1.94 Å
O ×1 at 0.4733 0.2895 0.0561; neighbours 3 Fe at 1.94–2.21 Å, 2 Mg at 2.04–2.19 Å
O ×1 at 0.9691 0.1937 0.2264; neighbours 4 Fe at 1.92–2.07 Å
O ×1 at 0.9879 0.3056 0.5559; neighbours 3 Fe at 1.89–1.96 Å
O ×1 at 0.9930 0.7076 0.7305; neighbours 3 Fe at 1.87–1.98 Å
F ×1 at 0.0073 0.4158 0.8702; neighbours 1 Mg at 1.92 Å, 2 Fe at 2.12–2.20 Å
F ×1 at 0.9797 0.6796 0.4299; neighbours 3 Fe at 2.09–2.16 Å
F ×1 at 0.0096 0.6814 0.1309; neighbours 3 Fe at 1.98–2.20 Å, 1 Mg at 2.07 Å
F ×1 at 0.5405 0.7789 0.9822; neighbours 2 Mg at 1.94–2.00 Å, 1 Fe at 2.43 Å
F ×1 at 0.4871 0.8121 0.5765; neighbours 3 Fe at 2.08–2.15 Å
F ×1 at 0.4678 0.7622 0.2856; neighbours 3 Fe at 2.01–2.14 Å
Volume 217.4 Å³ per formula unit, formation energy -2.140 eV/atom

---

### MgFe6O11F
Space group Pm (No. 6), 19 atoms in the conventional cell
Cell: a = 7.039 Å, b = 2.831 Å, c = 11.103 Å, β = 105.38 °
Mg ×1 at 0.8282 0.0000 0.1625; neighbours 5 O at 2.04–2.06 Å, 1 F at 2.05 Å
Fe ×1 at 0.9773 0.0000 0.9586; neighbours 5 O at 1.91–1.96 Å
Fe ×1 at 0.4271 0.5000 0.9625; neighbours 5 O at 1.86–1.89 Å
Fe ×1 at 0.2909 0.0000 0.6714; neighbours 5 O at 1.90–1.95 Å
Fe ×1 at 0.2660 0.5000 0.3850; neighbours 3 O at 1.81–1.86 Å, 2 F at 2.04 Å
Fe ×1 at 0.8331 0.5000 0.6660; neighbours 6 O at 1.83–1.89 Å
Fe ×1 at 0.6944 0.0000 0.3738; neighbours 5 O at 1.89–1.96 Å
O ×1 at 0.6051 0.0000 0.9995; neighbours 2 Fe at 1.86 Å, 1 Mg at 2.06 Å
O ×1 at 0.6656 0.0000 0.6617; neighbours 2 Fe at 1.83 Å
O ×1 at 0.2598 0.0000 0.9813; neighbours 3 Fe at 1.89–1.94 Å
O ×1 at 0.3735 0.5000 0.7882; neighbours 3 Fe at 1.87–1.90 Å
O ×1 at 0.2749 0.5000 0.5498; neighbours 3 Fe at 1.81–1.94 Å
O ×1 at 0.9002 0.5000 0.8407; neighbours 3 Fe at 1.87–1.91 Å
O ×1 at 0.0138 0.0000 0.6713; neighbours 3 Fe at 1.89–1.95 Å
O ×1 at 0.9599 0.5000 0.0776; neighbours 2 Fe at 1.96 Å, 2 Mg at 2.05 Å
O ×1 at 0.7778 0.5000 0.4920; neighbours 3 Fe at 1.87–1.91 Å
O ×1 at 0.7133 0.5000 0.2550; neighbours 2 Fe at 1.96 Å, 2 Mg at 2.04 Å
O ×1 at 0.4194 0.0000 0.3555; neighbours 3 Fe at 1.86–1.89 Å
F ×1 at 0.0545 0.0000 0.3226; neighbours 2 Fe at 2.04 Å, 1 Mg at 2.05 Å
Volume 213.4 Å³ per formula unit, formation energy -1.627 eV/atom